## Mixtures of solids and their lowest-energy products at 0 K (calculated)

Fe2O3 + 2 Pm → 2 Fe + Pm2O3
Formation energies (kJ/mol): Fe2O3 -830; Pm 0; Fe 0; Pm2O3 -1834.
ΔE = 2×(0) + 1×(-1834) − 1×(-830) − 2×(0) = -1004 ± 13 kJ/mol

AcN + CrN: no products of lower energy found


## Isostructural JFeO3, J = Ca, Sr and Ba, Pm-3m (No. 221) (±0.03 eV per atom)

compound,a (Å),volume per formula unit (Å³),J–O distance (Å),formation energy (eV per formula unit)
CaFeO3,3.754,52.9,2.65,-10.98
SrFeO3,3.820,55.7,2.70,-11.28
BaFeO3,3.927,60.6,2.78,-10.93


## Solid-state reactions, energies at 0 K

Fe2O3 + 3 Nd2O3 = 2 Nd3FeO6
Formation energies (kJ/mol): Fe2O3 -830.3; Nd2O3 -1806.6; Nd3FeO6 -3167.1.
ΔE = 2×(-3167.1) − 1×(-830.3) − 3×(-1806.6) ≈ -84 ± 30 kJ/mol

2 CuO + WO2 = Cu2WO4
Formation energies (kJ/mol): CuO -155.3; WO2 -593.3; Cu2WO4 -1010.6.
ΔE = 1×(-1010.6) − 2×(-155.3) − 1×(-593.3) ≈ -107 ± 11 kJ/mol

5 Fe2O3 + 3 Dy2O3 = 2 Dy3Fe5O12
Formation energies (kJ/mol): Fe2O3 -830.3; Dy2O3 -1871.3; Dy3Fe5O12 -4962.5.
ΔE = 2×(-4962.5) − 5×(-830.3) − 3×(-1871.3) ≈ -160 ± 60 kJ/mol

BaF2 + FeF2 = BaFeF4
Formation energies (kJ/mol): BaF2 -1214; FeF2 -714; BaFeF4 -1930.
ΔE = 1×(-1930) − 1×(-1214) − 1×(-714) = -2 ± 4 kJ/mol

6 LiF + CuF2 = Li6CuF8
Formation energies (kJ/mol): LiF -619.85; CuF2 -540.15; Li6CuF8 -4189.50.
ΔE = 1×(-4189.50) − 6×(-619.85) − 1×(-540.15) ≈ 70 ± 10 kJ/mol

4 ZnO + CoO = Zn4CoO5
Formation energies (kJ/mol): ZnO -352.334; CoO -232.447; Zn4CoO5 -1640.270.
ΔE = 1×(-1640.270) − 4×(-352.334) − 1×(-232.447) ≈ 2 ± 16 kJ/mol

SiO2 + 3 CaO = Ca3SiO5
Formation energies (kJ/mol): SiO2 -921.9; CaO -635.3; Ca3SiO5 -2949.0.
ΔE = 1×(-2949.0) − 1×(-921.9) − 3×(-635.3) ≈ -121 ± 14 kJ/mol

BaS + 2 Al2S3 = BaAl4S7
Formation energies (kJ/mol): BaS -473.4; Al2S3 -638.2; BaAl4S7 -1844.0.
ΔE = 1×(-1844.0) − 1×(-473.4) − 2×(-638.2) ≈ -94 ± 30 kJ/mol

V2O5 + 2 CuO = Cu2V2O7
Formation energies (kJ/mol): V2O5 -1570; CuO -155; Cu2V2O7 -1908.
ΔE = 1×(-1908) − 1×(-1570) − 2×(-155) = -28 ± 18 kJ/mol

5 V2O5 + 3 Tl2O = 2 Tl3V5O14
Formation energies (kJ/mol): V2O5 -1569.9; Tl2O -162.5; Tl3V5O14 -4423.4.
ΔE = 2×(-4423.4) − 5×(-1569.9) − 3×(-162.5) ≈ -510 ± 60 kJ/mol